## Lowest-energy products of mixtures of solids, 0 K (calculated)

Tb2S3 + Sc -> ScS + 2 TbS   -135 ± 20 kJ/mol
Gd2Te3 + Ru: no products of lower energy found
Hg2Br2 + GdBr3: no products of lower energy found
MoTe2 + 2 Ca -> Mo + 2 CaTe   -632 ± 18 kJ/mol

IrF4 + TlF3: no products of lower energy found

2 TaBr5 + 5 Zn → 2 Ta + 5 ZnBr2
Formation energies (kJ/mol): TaBr5 −580.0; Zn 0.0; Ta 0.0; ZnBr2 −320.4.
ΔE = 2×(0.0) + 5×(−320.4) − 2×(−580.0) − 5×(0.0) ≈ −442 ± 30 kJ/mol

BaCl2 + Mg: no products of lower energy found

BaI2 + Eu: no products of lower energy found

Sm2Te3 + Tm → 2 SmTe + TmTe   -226 ± 20 kJ/mol
BF3 + Pb: no products of lower energy found
2 CdO + Hf → 2 Cd + HfO2   -609 ± 10 kJ/mol
AsF3 + Er → As + ErF3   -838 ± 10 kJ/mol
HgTe + Cd → Hg + CdTe   -63 ± 11 kJ/mol
Pm2Se3 + Sn: no products of lower energy found
SrBr2 + Os: no products of lower energy found
HoBr3 + PaBr5: no products of lower energy found
CsCl + Ga: no products of lower energy found
PdF4 + Sn → Pd + SnF4   -699 ± 11 kJ/mol